Relaxed crystal structures (computed, machine-learned potential, ±5 kJ/mol per atom)

### DyFeNi4
Space group P-6m2 (No. 187), 6 atoms in the conventional cell
Cell: a = 4.928 Å, c = 3.919 Å
Dy ×1 at 0.0000 0.0000 0.0000
Fe ×1 at 0.3333 0.6667 0.0000
Ni ×1 at 0.6667 0.3333 0.0000
Ni ×3 at 0.9983 0.4992 0.5000
Volume 82.4 Å³ per formula unit, formation energy -134 kJ/mol
Same arrangement of atoms: CeCu4Ga, PrPdCu4, CeNi4Al, CeRhPt4

### Dy2Fe3Ni
Space group R-3m (No. 166), 18 atoms in the conventional cell
Cell: a = 5.087 Å, c = 12.862 Å
Dy ×6 at 0.6667 0.3333 0.4580
Fe ×9 at 0.1667 0.8333 0.3333
Ni ×3 at 0.0000 0.0000 0.5000
Volume 96.1 Å³ per formula unit, formation energy -82 kJ/mol
Same arrangement of atoms: Zr2Fe3Al, U2MnAl3, Er2Al3Ga, Tb2Co3Ni